Relaxed crystal structures (calculated, ±1.2 kcal/mol per atom)

### TbCoGe2
Space group Cmcm (No. 63), 16 atoms in the conventional cell
Cell: a = 4.108 Å, b = 16.562 Å, c = 4.105 Å
Tb ×4 at 0.5000 0.1096 0.2500
Co ×4 at 0.5000 0.3202 0.2500
Ge ×4 at 0.5000 0.4560 0.2500
Ge ×4 at 0.0000 0.2496 0.2500
Volume 69.8 Å³ per formula unit, formation energy -65 kcal/mol

---

### MnP2O7
Space group P2_1/c (No. 14), 40 atoms in the conventional cell
Cell: a = 4.755 Å, b = 12.250 Å, c = 8.923 Å, β = 120.74 °
Mn ×4 at 0.3728 0.1501 0.1576
P ×4 at 0.8856 0.5181 0.6961
P ×4 at 0.7731 0.1937 0.5610
O ×4 at 0.0824 0.2712 0.0655
O ×4 at 0.7065 0.2598 0.6835
O ×4 at 0.9724 0.9353 0.8706
O ×4 at 0.3349 0.5327 0.2447
O ×4 at 0.4706 0.1869 0.3814
O ×4 at 0.7102 0.6090 0.5651
O ×4 at 0.8287 0.0715 0.6323
Volume 111.7 Å³ per formula unit, formation energy -517 kcal/mol